## Na5AlTi7P12O48 polymorphs (computed, machine-learned potential, ±7 meV/atom)

1) P1, 1016.3 Å³ per formula unit, relative energy 290 meV/atom
   Na: 4 to 6 O at 2.21–3.01 Å
   Ti: 4 to 6 O at 1.63–2.74 Å
   Al: 4 O at 1.74–1.83 Å
   P: 4 O at 1.45–1.92 Å
   O: 0 to 2 P at 1.45–1.92 Å, 0 to 2 Ti at 1.63–2.74 Å, 0 to 3 Na at 2.21–3.01 Å, 0 to 1 O at 1.47 Å, 0 to 1 Al at 1.74–1.83 Å

2) P1, 895.8 Å³ per formula unit, relative energy 0 meV/atom
   Na: 6 to 8 O at 2.31–2.69 Å
   Ti: 6 O at 1.84–2.03 Å
   Al: 6 O at 1.83–1.96 Å
   P: 4 O at 1.50–1.55 Å
   O: 1 P at 1.50–1.55 Å, 0 to 1 Ti at 1.84–2.03 Å, 0 to 2 Na at 2.31–2.69 Å, 0 to 1 Al at 1.83–1.96 Å

---

## Relaxed crystal structure (±5 kJ/mol per atom)

### Ti2NiAl
Space group F-43m (No. 216), 16 atoms in the conventional cell
Cell: a = 6.182 Å
Ti ×4 at 0.5000 0.5000 0.0000; neighbours 4 Al at 2.68 Å, 4 Ti at 2.68 Å, 6 Ni at 3.09 Å
Ti ×4 at 0.2500 0.7500 0.7500; neighbours 4 Ti at 2.68 Å, 4 Ni at 2.68 Å, 6 Al at 3.09 Å
Al ×4 at 0.7500 0.2500 0.2500; neighbours 4 Ni at 2.68 Å, 10 Ti at 2.68–3.09 Å
Ni ×4 at 0.5000 0.5000 0.5000; neighbours 10 Ti at 2.68–3.09 Å, 4 Al at 2.68 Å
Volume 59.1 Å³ per formula unit, formation energy -75 kJ/mol
Same arrangement of atoms: YAu2Tl, Ti2FeIn, MoW2Tc, Na2LiTa